Relaxed crystal structure (computed, ±0.05 eV per atom)

### CsCuH8P3O13
Space group P-1 (No. 2), 52 atoms in the conventional cell
Cell: a = 7.535 Å, b = 8.544 Å, c = 9.727 Å, α = 102.03 °, β = 91.20 °, γ = 107.00 °
Cs ×2 at 0.7235 0.4108 0.3262; neighbours 12 O at 3.06–3.96 Å
Cu ×1 at 0.5000 0.0000 0.5000; neighbours 6 O at 1.96–2.47 Å
Cu ×1 at 0.0000 0.5000 0.0000; neighbours 6 O at 1.97–2.38 Å
P ×2 at 0.1991 0.3542 0.2420; neighbours 4 O at 1.48–1.61 Å
P ×2 at 0.9895 0.9994 0.7826; neighbours 4 O at 1.48–1.60 Å
P ×2 at 0.2786 0.2746 0.9466; neighbours 4 O at 1.48–1.60 Å
H ×2 at 0.3406 0.2293 0.4647; neighbours 1 O at 0.98 Å
H ×2 at 0.2471 0.1245 0.5759; neighbours 1 O at 0.99 Å
H ×2 at 0.6093 0.9990 0.7427; neighbours 1 O at 0.99 Å
H ×2 at 0.4622 0.0953 0.7570; neighbours 1 O at 0.98 Å
H ×2 at 0.6759 0.3058 0.9609; neighbours 1 O at 0.98 Å
H ×2 at 0.8058 0.1920 0.9413; neighbours 1 O at 0.99 Å
H ×2 at 0.1824 0.6949 0.3590; neighbours 1 O at 0.97 Å
H ×2 at 0.8931 0.1598 0.5722; neighbours 1 O at 0.97 Å
O ×2 at 0.1260 0.4930 0.2246; neighbours 1 P at 1.48 Å, 1 Cu at 2.38 Å, 1 Cs at 3.14 Å
O ×2 at 0.3136 0.3698 0.3728; neighbours 1 P at 1.48 Å, 2 Cs at 3.06–3.20 Å
O ×2 at 0.0202 0.1907 0.2189; neighbours 2 P at 1.60 Å, 1 Cs at 3.37 Å
O ×2 at 0.3199 0.3100 0.1133; neighbours 2 P at 1.59–1.61 Å, 1 Cs at 3.43 Å
O ×2 at 0.1909 0.9750 0.1769; neighbours 1 P at 1.49 Å
O ×2 at 0.9398 0.9528 0.3481; neighbours 1 P at 1.48 Å
O ×2 at 0.8557 0.9143 0.0868; neighbours 2 P at 1.60 Å
O ×2 at 0.5441 0.7199 0.1177; neighbours 1 P at 1.48 Å
O ×2 at 0.1696 0.3823 0.9083; neighbours 1 P at 1.49 Å, 1 Cu at 1.97 Å, 1 Cs at 3.15 Å
O ×2 at 0.6356 0.8334 0.4668; neighbours 2 H at 0.98 Å, 1 Cu at 1.96 Å, 2 Cs at 3.80–3.84 Å
O ×2 at 0.4865 0.9950 0.7012; neighbours 2 H at 0.98 Å, 1 Cu at 1.97 Å, 1 Cs at 3.31 Å
O ×2 at 0.7929 0.2966 0.9996; neighbours 2 H at 0.98 Å, 1 Cu at 1.97 Å, 1 Cs at 3.22 Å
O ×2 at 0.8053 0.2188 0.5553; neighbours 2 H at 0.97 Å, 1 Cu at 2.47 Å, 2 Cs at 3.18–3.96 Å
Volume 291.7 Å³ per formula unit, formation energy -45.68 eV per formula unit